Mixtures of solids and their lowest-energy products at 0 K (computed)

6 HBr + 2 In ⟶ 3 H2 + 2 InBr3   -4.42 ± 0.7 eV
PbBr2 + 2 Na ⟶ Pb + 2 NaBr   -4.62 ± 0.1 eV